# Reactions of solids, 0 K (computed, from a machine-learned potential)

3 KCl + NdI3 = 3 KI + NdCl3   -29 ± 1.7 kcal/mol
3 RbI + NdCl3 = 3 RbCl + NdI3   33 ± 1.7 kcal/mol
NaI + RbCl = NaCl + RbI   -5 ± 0.7 kcal/mol